## Crystal structures (computed, ±1.2 kcal/mol per atom)

### RbCa3
Space group I4/mmm (No. 139), 8 atoms in the conventional cell
Cell: a = 5.917 Å, c = 11.412 Å
Rb ×2; neighbours 12 Ca at 4.11–4.18 Å
Ca ×4; neighbours 8 Ca at 4.11–4.18 Å, 4 Rb at 4.11 Å
Ca ×2; neighbours 8 Ca at 4.11 Å, 4 Rb at 4.18 Å
Volume 199.8 Å³ per formula unit, formation energy 18 kcal/mol

### LiDy2Al
Space group Fm-3m (No. 225), 16 atoms in the conventional cell
Cell: a = 7.227 Å
Li ×4; neighbours 8 Dy at 3.13 Å
Dy ×8; neighbours 4 Li at 3.13 Å, 4 Al at 3.13 Å, 6 Dy at 3.61 Å
Al ×4; neighbours 8 Dy at 3.13 Å
Volume 94.4 Å³ per formula unit, formation energy −22 kcal/mol

### Li9Mn7O16
Space group P1 (No. 1), 32 atoms in the conventional cell
Cell: a = 4.995 Å, b = 5.935 Å, c = 9.674 Å, α = 85.40 °, β = 77.84 °, γ = 87.83 °
Li ×1; neighbours 6 O at 2.04–2.23 Å
Li ×1; neighbours 6 O at 1.95–2.41 Å
Li ×1; neighbours 6 O at 1.99–2.40 Å
Li ×1; neighbours 6 O at 2.00–2.22 Å
Li ×1; neighbours 6 O at 1.99–2.21 Å
Li ×1; neighbours 6 O at 2.01–2.45 Å
Li ×1; neighbours 5 O at 2.04–2.12 Å
Li ×1; neighbours 6 O at 2.04–2.21 Å
Li ×1; neighbours 6 O at 2.01–2.22 Å
Mn ×1; neighbours 6 O at 1.90–1.94 Å, 1 Mn at 2.80 Å
Mn ×1; neighbours 6 O at 1.87–2.26 Å
Mn ×1; neighbours 6 O at 1.91–2.24 Å, 1 Mn at 2.81 Å
Mn ×1; neighbours 6 O at 1.89–2.24 Å
Mn ×1; neighbours 6 O at 1.91–2.31 Å, 2 Mn at 2.80–2.81 Å
Mn ×1; neighbours 6 O at 1.90–2.23 Å
Mn ×1; neighbours 6 O at 1.87–2.00 Å
O ×1; neighbours 3 Mn at 1.91–2.21 Å, 3 Li at 2.12–2.24 Å
O ×1; neighbours 2 Mn at 1.91 Å, 4 Li at 2.00–2.41 Å
O ×1; neighbours 2 Mn at 1.89–1.91 Å, 4 Li at 2.01–2.40 Å
O ×1; neighbours 2 Mn at 1.90 Å, 4 Li at 2.09–2.22 Å
O ×1; neighbours 3 Mn at 1.92–2.24 Å, 3 Li at 2.10–2.21 Å
O ×1; neighbours 3 Mn at 1.92–2.22 Å, 3 Li at 2.07–2.13 Å
O ×1; neighbours 3 Mn at 1.93–2.26 Å, 3 Li at 2.04–2.09 Å
O ×1; neighbours 3 Mn at 1.90–2.31 Å, 3 Li at 2.06–2.13 Å
O ×1; neighbours 2 Mn at 1.87–2.15 Å, 4 Li at 1.95–2.04 Å
O ×1; neighbours 3 Mn at 1.91–2.23 Å, 3 Li at 2.06–2.19 Å
O ×1; neighbours 3 Mn at 1.90–2.21 Å, 3 Li at 2.06–2.17 Å
O ×1; neighbours 3 Mn at 1.91–2.22 Å, 3 Li at 2.04–2.22 Å
O ×1; neighbours 2 Mn at 1.87–1.93 Å, 4 Li at 2.07–2.23 Å
O ×1; neighbours 2 Mn at 1.89–1.94 Å, 4 Li at 1.99–2.45 Å
O ×1; neighbours 3 Mn at 1.95–2.00 Å, 2 Li at 2.08–2.10 Å
O ×1; neighbours 3 Mn at 1.91–2.24 Å, 3 Li at 2.07–2.21 Å
Volume 279.4 Å³ per formula unit, formation energy −1610 kcal/mol

### MgHfNi2
Space group Fm-3m (No. 225), 16 atoms in the conventional cell
Cell: a = 6.186 Å
Hf ×4; neighbours 8 Ni at 2.68 Å, 6 Mg at 3.09 Å, 12 Hf at 4.37 Å
Mg ×4; neighbours 8 Ni at 2.68 Å, 6 Hf at 3.09 Å
Ni ×8; neighbours 4 Mg at 2.68 Å, 4 Hf at 2.68 Å, 6 Ni at 3.09 Å
Volume 59.2 Å³ per formula unit, formation energy −33 kcal/mol